Relaxed crystal structures (computed, ±0.04 eV/atom)

HgPdP2O7
Space group C2/c (No. 15), 44 atoms in the conventional cell
Cell: a = 14.196 Å, b = 4.827 Å, c = 8.820 Å, β = 100.86 °
Hg ×4 at 0.7500 0.2500 0.5000
P ×8 at 0.8987 0.6299 0.7248
Pd ×4 at 0.0000 0.0000 0.5000
O ×8 at 0.8933 0.8191 0.5862
O ×4 at 0.5000 0.9714 0.7500
O ×8 at 0.6785 0.0900 0.2966
O ×8 at 0.6045 0.2760 0.6235
Volume 148.4 Å³ per formula unit, formation energy -1.786 eV/atom

HgPaO3
Space group Pm-3m (No. 221), 5 atoms in the conventional cell
Cell: a = 4.321 Å
Pa ×1 at 0.5000 0.5000 0.5000
Hg ×1 at 0.0000 0.0000 0.0000
O ×3 at 0.5000 0.5000 0.0000
Volume 80.7 Å³ per formula unit, formation energy -2.524 eV/atom
Same arrangement of atoms: LiCrO3, AgMgF3, FeTaO3

Hg2Pt2O7
Space group Fd-3m (No. 227), 88 atoms in the conventional cell, origin choice 2
Cell: a = 10.144 Å
Hg ×16 at 0.5000 0.5000 0.0000
Pt ×16 at 0.7500 0.2500 0.0000
O ×48 at 0.6711 0.3750 0.8750
O ×8 at 0.3750 0.8750 0.3750
Volume 130.5 Å³ per formula unit, formation energy -0.452 eV/atom
Same arrangement of atoms: Ho2Sn2O7, Eu2Ir2O7, Pr2Zr2O7, Sm2V2O7

HgReO4
Space group P2_1/c (No. 14), 24 atoms in the conventional cell
Cell: a = 5.629 Å, b = 5.008 Å, c = 15.073 Å, β = 109.62 °
Re ×4 at 0.8564 0.6378 0.3432
Hg ×4 at 0.3880 0.3289 0.9392
O ×4 at 0.1572 0.5035 0.3622
O ×4 at 0.3364 0.0658 0.2699
O ×4 at 0.7252 0.5122 0.4231
O ×4 at 0.8921 0.5225 0.8595
Volume 100.1 Å³ per formula unit, formation energy -1.291 eV/atom

Hg5Re2O10
Space group P2_1/c (No. 14), 34 atoms in the conventional cell
Cell: a = 6.437 Å, b = 11.518 Å, c = 7.965 Å, β = 98.86 °
Re ×4 at 0.6127 0.3439 0.5195
Hg ×4 at 0.9948 0.0877 0.6938
Hg ×4 at 0.8800 0.7190 0.1710
Hg ×2 at 0.5000 0.5000 0.0000
O ×4 at 0.3975 0.1751 0.1220
O ×4 at 0.8056 0.5513 0.0618
O ×4 at 0.3052 0.7923 0.5367
O ×4 at 0.4586 0.5755 0.6635
O ×4 at 0.1794 0.5902 0.3502
Volume 291.7 Å³ per formula unit, formation energy -1.059 eV/atom

Hg5Re2O10
Space group P2_1/c (No. 14), 68 atoms in the conventional cell
Cell: a = 8.592 Å, b = 11.969 Å, c = 11.984 Å, β = 98.16 °
Re ×4 at 0.2959 0.5402 0.9271
Re ×4 at 0.6939 0.0199 0.9284
Hg ×4 at 0.0042 0.7121 0.4031
Hg ×4 at 0.4005 0.2315 0.7608
Hg ×4 at 0.6750 0.1995 0.2551
Hg ×4 at 0.8788 0.9750 0.2461
Hg ×4 at 0.9321 0.7431 0.0956
O ×4 at 0.8764 0.9993 0.8850
O ×4 at 0.9067 0.3579 0.7450
O ×4 at 0.5486 0.0127 0.8126
O ×4 at 0.7288 0.9037 0.6227
O ×4 at 0.4840 0.9095 0.4285
O ×4 at 0.6663 0.5835 0.5249
O ×4 at 0.8279 0.1244 0.6653
O ×4 at 0.1622 0.3099 0.2530
O ×4 at 0.2342 0.5526 0.0580
O ×4 at 0.3072 0.6499 0.5075
Volume 305.0 Å³ per formula unit, formation energy -1.050 eV/atom

HgRhO3
Space group R32 (No. 155), 15 atoms in the conventional cell
Cell: a = 5.283 Å, c = 7.251 Å
Hg ×3 at 0.6667 0.3333 0.3333
Rh ×3 at 0.6667 0.3333 0.8333
O ×9 at 0.9055 0.6667 0.6667
Volume 58.4 Å³ per formula unit, formation energy -0.319 eV/atom
Same arrangement of atoms: HgZrO3, HgHfO3, HgSnO3

HgRuO3
Space group Pm-3m (No. 221), 5 atoms in the conventional cell
Cell: a = 3.876 Å
Hg ×1 at 0.5000 0.5000 0.5000
Ru ×1 at 0.0000 0.0000 0.0000
O ×3 at 0.0000 0.0000 0.5000
Volume 58.2 Å³ per formula unit, formation energy -0.502 eV/atom
Same arrangement of atoms: CoEuO3, Ca3GeN, CuYbO3, RbMoO3